Relaxed crystal structure (calculated, machine-learned potential, ±0.03 eV/atom)

AlCrW2O8
Space group P-1 (No. 2), 24 atoms in the conventional cell
Cell: a = 4.890 Å, b = 5.429 Å, c = 9.061 Å, α = 88.44 °, β = 87.80 °, γ = 88.39 °
Al ×2; neighbours 6 O at 1.85–1.98 Å
Cr ×2; neighbours 6 O at 1.94–2.00 Å
W ×2; neighbours 6 O at 1.87–2.12 Å, 1 W at 2.63 Å
W ×2; neighbours 6 O at 1.85–2.09 Å, 1 W at 2.63 Å
O ×2; neighbours 1 W at 1.85 Å, 1 Al at 1.98 Å, 1 Cr at 2.00 Å
O ×2; neighbours 1 Al at 1.88 Å, 1 Cr at 1.94 Å, 1 W at 1.96 Å
O ×2; neighbours 2 W at 1.92–2.04 Å, 1 Cr at 1.95 Å
O ×2; neighbours 2 W at 1.94–2.09 Å, 1 Cr at 1.96 Å
O ×2; neighbours 1 Al at 1.85 Å, 1 Cr at 1.94 Å, 1 W at 1.96 Å
O ×2; neighbours 1 W at 1.87 Å, 1 Al at 1.93 Å, 1 Cr at 1.99 Å
O ×2; neighbours 1 Al at 1.89 Å, 2 W at 1.95–2.04 Å
O ×2; neighbours 1 Al at 1.90 Å, 2 W at 1.94–2.12 Å
Volume 120.1 Å³ per formula unit, formation energy -2.448 eV/atom

Relaxed crystal structure (±0.7 kcal/mol per atom)

### NaMgCoO2
Space group P2/m (No. 10), 5 atoms in the conventional cell
Cell: a = 5.214 Å, b = 2.975 Å, c = 5.517 Å, β = 110.52 °
Na ×1 at 0.0000 0.5000 0.0000
Mg ×1 at 0.5000 0.5000 0.5000
Co ×1 at 0.0000 0.0000 0.5000
O ×2 at 0.2369 0.0000 0.3286
Volume 80.1 Å³ per formula unit, formation energy -191 kcal/mol